Relaxed crystal structures (calculated, ±0.05 eV/atom)

### CoH8N4S2O8
Space group P-1 (No. 2), 23 atoms in the conventional cell
Cell: a = 5.172 Å, b = 5.907 Å, c = 7.281 Å, α = 86.09 °, β = 72.38 °, γ = 86.62 °
Co ×1 at 0.5000 0.5000 0.0000; neighbours 4 O at 2.01–2.03 Å, 2 N at 2.22 Å
H ×2 at 0.3949 0.6886 0.7033; neighbours 1 N at 1.03 Å
H ×2 at 0.7371 0.6111 0.6237; neighbours 1 N at 1.02 Å
H ×2 at 0.5002 0.0202 0.8055; neighbours 1 N at 1.03 Å
H ×2 at 0.1468 0.0603 0.2858; neighbours 1 N at 1.03 Å
S ×2 at 0.8994 0.7082 0.2122; neighbours 4 O at 1.46–1.50 Å
N ×2 at 0.6515 0.9049 0.7413; neighbours 2 H at 1.03 Å, 1 N at 1.32 Å
N ×2 at 0.5845 0.6990 0.7199; neighbours 2 H at 1.02 Å, 1 N at 1.32 Å, 1 Co at 2.22 Å
O ×2 at 0.1717 0.7127 0.0671; neighbours 1 S at 1.48 Å, 1 Co at 2.01 Å
O ×2 at 0.6911 0.7260 0.1066; neighbours 1 S at 1.50 Å, 1 Co at 2.03 Å
O ×2 at 0.8579 0.9082 0.3264; neighbours 1 S at 1.46 Å
O ×2 at 0.8700 0.4968 0.3330; neighbours 1 S at 1.47 Å
Volume 211.3 Å³ per formula unit, formation energy -0.767 eV/atom

### CoH14N5SeO7
Space group Pnma (No. 62), 112 atoms in the conventional cell
Cell: a = 11.087 Å, b = 6.961 Å, c = 12.339 Å
Co ×4 at 0.8006 0.7500 0.0075; neighbours 4 N at 1.94 Å, 2 O at 1.94 Å
H ×8 at 0.6543 0.6318 0.1475; neighbours 1 N at 1.02 Å
H ×4 at 0.5788 0.7500 0.0568; neighbours 1 N at 1.02 Å
H ×8 at 0.6988 0.5958 0.8484; neighbours 1 N at 1.02 Å
H ×8 at 0.6655 0.4711 0.9587; neighbours 1 N at 1.02 Å
H ×8 at 0.7987 0.4481 0.9013; neighbours 1 N at 1.03 Å
H ×8 at 0.9941 0.6322 0.9293; neighbours 1 N at 1.02 Å
H ×4 at 0.9239 0.7500 0.8339; neighbours 1 N at 1.02 Å
H ×8 at 0.6801 0.6390 0.6691; neighbours 1 O at 0.97 Å
Se ×4 at 0.9497 0.7500 0.1830; neighbours 3 O at 1.65–1.74 Å
N ×4 at 0.6579 0.7500 0.0992; neighbours 3 H at 1.02 Å, 1 Co at 1.94 Å
N ×8 at 0.7322 0.5451 0.9199; neighbours 3 H at 1.02 Å, 1 Co at 1.94 Å
N ×4 at 0.9416 0.7500 0.9150; neighbours 3 H at 1.02 Å, 1 Co at 1.94 Å
N ×4 at 0.5444 0.2500 0.1304; neighbours 3 O at 1.25–1.26 Å
O ×8 at 0.8806 0.5732 0.1051; neighbours 1 Se at 1.74 Å, 1 Co at 1.94 Å
O ×4 at 0.0909 0.7500 0.1420; neighbours 1 Se at 1.65 Å
O ×8 at 0.5307 0.4053 0.1790; neighbours 1 N at 1.25 Å
O ×4 at 0.5710 0.2500 0.0308; neighbours 1 N at 1.26 Å
O ×4 at 0.7150 0.7500 0.7056; neighbours 2 H at 0.97 Å
Volume 238.1 Å³ per formula unit, formation energy -0.617 eV/atom